# Crystal structures (calculated, from a machine-learned potential, ±0.05 eV per atom)

### C6H27B13F4S3
Space group P-1 (No. 2), 212 atoms in the conventional cell
Cell: a = 11.230 Å, b = 13.300 Å, c = 13.522 Å, α = 86.15 °, β = 88.61 °, γ = 88.51 °
B: neighbours 0 to 5 B at 1.75–1.80 Å, 0 to 1 S at 1.88 Å, 0 to 1 H at 1.18 Å, 0 to 4 F at 1.39–1.41 Å
H: neighbours 0 to 1 C at 1.08 Å, 0 to 1 B at 1.18 Å
C: neighbours 3 H at 1.08 Å, 1 S at 1.79 Å
S: neighbours 2 C at 1.79 Å, 1 B at 1.88 Å
F: neighbours 1 B at 1.39–1.41 Å
Volume 503.5 Å³ per formula unit, formation energy -26.26 eV per formula unit

### V2N4O11
Space group P2_1/c (No. 14), 68 atoms in the conventional cell
Cell: a = 7.310 Å, b = 8.022 Å, c = 17.967 Å, β = 95.15 °
V ×4 at 0.4870 0.7801 0.5652; neighbours 5 O at 1.58–1.97 Å
V ×4 at 0.5042 0.6476 0.7494; neighbours 7 O at 1.59–2.46 Å
N ×4 at 0.0699 0.4890 0.3585; neighbours 1 N at 1.10 Å
N ×4 at 0.8606 0.2083 0.5210; neighbours 2 O at 1.17–1.42 Å
N ×4 at 0.9577 0.0221 0.8950; neighbours 1 N at 1.10 Å
N ×4 at 0.9943 0.9410 0.6619
O ×4 at 0.6404 0.6434 0.5070; neighbours 1 O at 1.32 Å, 1 V at 1.94 Å
O ×4 at 0.5034 0.7014 0.4619; neighbours 1 O at 1.32 Å, 1 V at 1.97 Å
O ×4 at 0.5990 0.9472 0.5809; neighbours 1 V at 1.58 Å
O ×4 at 0.0169 0.1793 0.5179; neighbours 1 N at 1.17 Å
O ×4 at 0.2377 0.6813 0.7480; neighbours 1 O at 1.30 Å, 1 V at 1.96 Å
O ×4 at 0.3173 0.7085 0.8146; neighbours 1 O at 1.30 Å, 1 V at 1.94 Å
O ×4 at 0.7625 0.7185 0.7571; neighbours 1 O at 1.30 Å, 1 V at 1.97 Å
O ×4 at 0.6955 0.7319 0.8216; neighbours 1 O at 1.30 Å, 1 V at 1.94 Å
O ×4 at 0.2466 0.8462 0.5443; neighbours 1 N at 1.42 Å, 1 V at 1.84 Å
O ×4 at 0.4844 0.6623 0.6462; neighbours 2 V at 1.74–1.85 Å
O ×4 at 0.5219 0.4523 0.7636; neighbours 2 V at 1.59–2.46 Å
Volume 262.3 Å³ per formula unit, formation energy -8.37 eV per formula unit

### FeTi3S6
Space group P-31c (No. 163), 20 atoms in the conventional cell
Cell: a = 5.976 Å, c = 11.404 Å
Ti ×4 at 0.6667 0.3333 0.5010; neighbours 6 S at 2.43–2.46 Å, 1 Ti at 2.84 Å
Ti ×2 at 0.6667 0.3333 0.7500; neighbours 6 S at 2.44 Å, 2 Ti at 2.84 Å
Fe ×2 at 0.0000 0.0000 0.5000; neighbours 6 S at 2.46 Å
S ×12 at 0.6654 0.6637 0.6250; neighbours 3 Ti at 2.43–2.46 Å, 1 Fe at 2.46 Å
Volume 176.4 Å³ per formula unit, formation energy -12.98 eV per formula unit

### HfNi12Al3
Space group P4/mmm (No. 123), 16 atoms in the conventional cell
Cell: a = 3.612 Å, c = 14.145 Å
Hf ×1 at 0.5000 0.5000 0.0000; neighbours 12 Ni at 2.55–2.62 Å, 4 Hf at 3.61 Å, 2 Al at 3.63 Å
Al ×2 at 0.5000 0.5000 0.2569; neighbours 12 Ni at 2.49–2.55 Å, 1 Hf at 3.63 Å
Al ×1 at 0.5000 0.5000 0.5000; neighbours 12 Ni at 2.50–2.55 Å
Ni ×1 at 0.0000 0.0000 0.0000; neighbours 4 Hf at 2.55 Å, 8 Ni at 2.62 Å
Ni ×2 at 0.0000 0.0000 0.2559; neighbours 8 Ni at 2.49 Å, 4 Al at 2.55 Å
Ni ×1 at 0.0000 0.0000 0.5000; neighbours 8 Ni at 2.50 Å, 4 Al at 2.55 Å
Ni ×4 at 0.0000 0.5000 0.1344; neighbours 8 Ni at 2.49–2.62 Å, 2 Al at 2.50 Å, 2 Hf at 2.62 Å
Ni ×4 at 0.0000 0.5000 0.3780; neighbours 4 Al at 2.49 Å, 8 Ni at 2.50–2.55 Å
Volume 184.5 Å³ per formula unit, formation energy -7.18 eV per formula unit
Same arrangement of atoms: HfNi12Ga3

### Y2Co3Al
Space group R-3m (No. 166), 18 atoms in the conventional cell
Cell: a = 5.314 Å, c = 11.986 Å
Y ×6 at 0.6667 0.3333 0.7066; neighbours 9 Co at 2.91–3.06 Å, 4 Y at 3.04–3.21 Å, 3 Al at 3.11 Å
Al ×3 at 0.6667 0.3333 0.3333; neighbours 6 Co at 2.52 Å, 6 Y at 3.11 Å
Co ×9 at 0.6667 0.8333 0.8333; neighbours 2 Al at 2.52 Å, 4 Co at 2.66 Å, 6 Y at 2.91–3.06 Å
Volume 97.7 Å³ per formula unit, formation energy -1.84 eV per formula unit
Same arrangement of atoms: Li2Cu3Ge, Zr2V3Fe, Mn2Cu3Ga, Tb2FeCo3

### Li2MoF6
Space group P2_1/c (No. 14), 18 atoms in the conventional cell
Cell: a = 4.634 Å, b = 4.636 Å, c = 10.147 Å, β = 115.92 °
Li ×4 at 0.8526 0.5019 0.3361; neighbours 6 F at 1.94–2.13 Å
Mo ×2 at 0.5000 0.0000 0.5000; neighbours 6 F at 1.92–1.99 Å
F ×4 at 0.2065 0.7953 0.0016; neighbours 1 Mo at 1.94 Å, 2 Li at 2.00–2.02 Å
F ×4 at 0.1392 0.1976 0.3357; neighbours 2 Li at 1.94–1.98 Å, 1 Mo at 1.99 Å
F ×4 at 0.5394 0.6960 0.8416; neighbours 1 Mo at 1.92 Å, 2 Li at 2.04–2.13 Å
Volume 98.0 Å³ per formula unit, formation energy -25.66 eV per formula unit